Bond lengths by coordination number (computed, from a machine-learned potential)

| bond | neighbours | average length, median (Å) | average length, middle 80% (Å) | crystals | example |
| --- | --- | --- | --- | --- | --- |
| La–O | 4 | 2.29 | 2.23–2.37 | 9 | Na5LaO4 |
| Pr–O | 4 | 2.46 | 2.22–2.80 | 5 | Tb2Pr2O5 |
| Sm–O | 4 | 2.30 | 2.24–2.49 | 4 | Sm2BiO2 |
| Gd–O | 4 | 2.20 | 2.16–2.30 | 8 | Na5GdO4 |
| Tb–O | 4 | 2.30 | 2.16–2.31 | 5 | Tb2BiO2 |
| Dy–O | 4 | 2.16 | 2.15–2.23 | 6 | Rb3DyO3 |
| Ho–O | 4 | 2.14 | 2.14–2.33 | 8 | Rb3HoO3 |
| Er–O | 4 | 2.13 | 2.13–2.29 | 7 | Cs3ErO3 |
| Tm–O | 4 | 2.12 | 2.12–2.28 | 7 | TmP2O2 |
| Lu–O | 4 | 2.12 | 2.10–2.21 | 4 | LuAs2O2 |

* * *

La–O: neighbours 6; average length, median 2.38 Å; average length, middle 80% 2.33–2.46 Å; crystals 292; example K2La4O7. Ce–O: neighbours 6; average length, median 2.23 Å; average length, middle 80% 2.17–2.39 Å; crystals 249; example Sr2CeO4. Pr–O: neighbours 6; average length, median 2.29 Å; average length, middle 80% 2.18–2.40 Å; crystals 219; example TlPrO3. Nd–O: neighbours 6; average length, median 2.31 Å; average length, middle 80% 2.22–2.41 Å; crystals 185; example YbNdO3. Sm–O: neighbours 6; average length, median 2.29 Å; average length, middle 80% 2.22–2.39 Å; crystals 202; example BaCaSmSbO6. Eu–O: neighbours 6; average length, median 2.32 Å; average length, middle 80% 2.24–2.50 Å; crystals 160; example BaCaEuBiO6. Gd–O: neighbours 6; average length, median 2.27 Å; average length, middle 80% 2.21–2.34 Å; crystals 152; example NaBaGdWO6. Tb–O: neighbours 6; average length, median 2.20 Å; average length, middle 80% 2.11–2.29 Å; crystals 259; example NaSrTbSeO6. Dy–O: neighbours 6; average length, median 2.23 Å; average length, middle 80% 2.14–2.30 Å; crystals 223; example BaDySnSbO6. Ho–O: neighbours 6; average length, median 2.26 Å; average length, middle 80% 2.21–2.30 Å; crystals 133; example HoInGe2O7. Er–O: neighbours 6; average length, median 2.24 Å; average length, middle 80% 2.19–2.28 Å; crystals 131; example K2ErTiP3O12. Tm–O: neighbours 6; average length, median 2.24 Å; average length, middle 80% 2.20–2.28 Å; crystals 127; example Ba2TmMoO6. Yb–O: neighbours 6; average length, median 2.23 Å; average length, middle 80% 2.16–2.41 Å; crystals 64; example BaYbO3. Lu–O: neighbours 6; average length, median 2.21 Å; average length, middle 80% 2.17–2.25 Å; crystals 171; example LuFe2O4.

* * *

bond	neighbours	average length, median (Å)	average length, middle 80% (Å)	crystals	example
La–O	8	2.52	2.48–2.58	382	Pb6LaBrO7
Ce–O	8	2.36	2.32–2.50	208	Ce2Zr2O7
Pr–O	8	2.45	2.38–2.51	189	Ba4Cu6PrGdO14
Nd–O	8	2.45	2.42–2.50	298	NdPaO4
Sm–O	8	2.43	2.38–2.48	206	Na3Sm9B8O27
Eu–O	8	2.43	2.39–2.67	201	Eu2Mo3H2Se2O17
Gd–O	8	2.40	2.37–2.45	203	Gd3Sc2Al3O12
Tb–O	8	2.38	2.32–2.42	135	NaTbMn4O12
Dy–O	8	2.38	2.33–2.41	144	DyWO4
Ho–O	8	2.37	2.33–2.40	137	HoH5P2O10
Er–O	8	2.36	2.32–2.40	139	ErPO4
Tm–O	8	2.35	2.32–2.39	83	TmTiTaO6
Yb–O	8	2.34	2.32–2.39	22	Co2Yb2O5
Lu–O	8	2.33	2.29–2.37	101	KLuH8C4O12

* * *

bond,neighbours,"average length, median (Å)","average length, middle 80% (Å)",crystals,example
La(III)–O,6,2.43,2.28–2.45,44,La2Ga4O9
Ce(III)–O,6,2.29,2.22–2.41,15,LiMg14CeO16
Pr(III)–O,6,2.39,2.36–2.41,12,Ca2Pr2O5
Nd(III)–O,6,2.37,2.31–2.40,27,KNdO2
Sm(III)–O,6,2.34,2.33–2.37,31,Sm2Zr8O19
Eu(III)–O,6,2.34,2.30–2.41,19,AgEuO2
Gd(III)–O,6,2.31,2.29–2.35,36,CdGd2O4
Tb(III)–O,6,2.29,2.26–2.31,19,NaTbSi2O6
Dy(III)–O,6,2.29,2.25–2.31,32,RbDyP2O7
Ho(III)–O,6,2.27,2.23–2.30,33,Ho2O3
Er(III)–O,6,2.26,2.22–2.29,33,Er2Si2O7
Tm(III)–O,6,2.25,2.21–2.27,49,LiTmO2
Yb(III)–O,6,2.24,2.23–2.26,10,RbYbO2
Lu(III)–O,6,2.22,2.18–2.25,55,K2LuZrP3O12

* * *

- La(III)–O: neighbours 8, average length, median 2.52 Å, average length, middle 80% 2.49–2.58 Å, crystals 43, example BaLaAlO4
- Ce(III)–O: neighbours 8, average length, median 2.47 Å, average length, middle 80% 2.46–2.49 Å, crystals 14, example AgCeP4O12
- Pr(III)–O: neighbours 8, average length, median 2.45 Å, average length, middle 80% 2.44–2.50 Å, crystals 10, example KPrP4O12
- Nd(III)–O: neighbours 8, average length, median 2.45 Å, average length, middle 80% 2.43–2.51 Å, crystals 33, example BaZnNd2O5
- Sm(III)–O: neighbours 8, average length, median 2.43 Å, average length, middle 80% 2.41–2.46 Å, crystals 20, example SmP5O14
- Eu(III)–O: neighbours 8, average length, median 2.41 Å, average length, middle 80% 2.39–2.43 Å, crystals 14, example LiEuP4O12
- Gd(III)–O: neighbours 8, average length, median 2.40 Å, average length, middle 80% 2.38–2.43 Å, crystals 21, example CsGdP4O12
- Tb(III)–O: neighbours 8, average length, median 2.38 Å, average length, middle 80% 2.36–2.40 Å, crystals 16, example RbTbP4O12
- Dy(III)–O: neighbours 8, average length, median 2.38 Å, average length, middle 80% 2.34–2.41 Å, crystals 15, example DyZr9Si9PO40
- Ho(III)–O: neighbours 8, average length, median 2.37 Å, average length, middle 80% 2.33–2.38 Å, crystals 14, example HoP5O14
- Er(III)–O: neighbours 8, average length, median 2.36 Å, average length, middle 80% 2.32–2.37 Å, crystals 16, example KErP4O12
- Tm(III)–O: neighbours 8, average length, median 2.35 Å, average length, middle 80% 2.31–2.37 Å, crystals 7, example Tm3Ga5O12
- Lu(III)–O: neighbours 8, average length, median 2.34 Å, average length, middle 80% 2.29–2.38 Å, crystals 14, example Lu3Sc3Ga2O12

* * *

| bond | neighbours | average length, median (Å) | average length, middle 80% (Å) | crystals | example |
| --- | --- | --- | --- | --- | --- |
| Ce(IV)–O | 6 | 2.23 | 2.21–2.25 | 48 | Ca2CeO4 |
| Pr(IV)–O | 6 | 2.22 | 2.20–2.24 | 26 | BaPrO3 |
| Tb(IV)–O | 6 | 2.15 | 2.14–2.20 | 29 | BaTbO3 |